Crystal structure (computed, machine-learned potential, ±0.7 kcal/mol per atom)

Mg30CrTiO32
Space group P4/mmm (No. 123), 64 atoms in the conventional cell
Cell: a = 8.376 Å, c = 8.460 Å
Mg ×2; neighbours 6 O at 2.06–2.11 Å
Mg ×1; neighbours 6 O at 2.04–2.10 Å
Mg ×2; neighbours 6 O at 2.07–2.12 Å
Mg ×1; neighbours 6 O at 2.00–2.11 Å
Mg ×4; neighbours 6 O at 2.08–2.11 Å
Mg ×4; neighbours 6 O at 2.09–2.12 Å
Mg ×8; neighbours 6 O at 2.09–2.13 Å
Mg ×8; neighbours 6 O at 2.09–2.14 Å
Ti ×1; neighbours 6 O at 2.13–2.19 Å
Cr ×1; neighbours 6 O at 2.10–2.23 Å
O ×2; neighbours 5 Mg at 2.04–2.10 Å, 1 Ti at 2.19 Å
O ×4; neighbours 6 Mg at 2.09–2.12 Å
O ×2; neighbours 5 Mg at 2.00–2.09 Å, 1 Cr at 2.23 Å
O ×8; neighbours 6 Mg at 2.09–2.12 Å
O ×4; neighbours 5 Mg at 2.06–2.13 Å, 1 Ti at 2.13 Å
O ×4; neighbours 5 Mg at 2.08–2.14 Å, 1 Cr at 2.10 Å
O ×4; neighbours 6 Mg at 2.09–2.10 Å
O ×4; neighbours 6 Mg at 2.07–2.11 Å
Volume 593.5 Å³ per formula unit, formation energy -4493 kcal/mol

Crystal structure (±3 kJ/mol per atom)

MgCrTiV2O10
Space group P1 (No. 1), 15 atoms in the conventional cell
Cell: a = 5.395 Å, b = 6.297 Å, c = 6.418 Å, α = 89.91 °, β = 72.78 °, γ = 87.99 °
Mg ×1; neighbours 5 O at 2.03–2.11 Å
Ti ×1; neighbours 4 O at 1.78–1.82 Å
V ×1; neighbours 5 O at 1.59–2.01 Å
V ×1; neighbours 5 O at 1.63–1.99 Å
Cr ×1; neighbours 4 O at 1.67–1.79 Å
O ×1; neighbours 1 Cr at 1.77 Å, 1 V at 1.80 Å
O ×1; neighbours 1 V at 1.59 Å
O ×1; neighbours 1 V at 1.76 Å, 1 Cr at 1.79 Å
O ×1; neighbours 1 Cr at 1.67 Å, 1 V at 2.01 Å
O ×1; neighbours 1 Cr at 1.78 Å, 1 V at 1.80 Å
O ×1; neighbours 1 Ti at 1.82 Å, 1 V at 1.91 Å, 1 Mg at 2.09 Å
O ×1; neighbours 1 Ti at 1.82 Å, 1 V at 1.92 Å, 1 Mg at 2.03 Å
O ×1; neighbours 1 Ti at 1.78 Å, 1 V at 1.99 Å, 1 Mg at 2.07 Å
O ×1; neighbours 1 V at 1.63 Å, 1 Mg at 2.11 Å
O ×1; neighbours 1 Ti at 1.82 Å, 1 V at 1.91 Å, 1 Mg at 2.09 Å
Volume 208.1 Å³ per formula unit, formation energy -3417 kJ/mol